Relaxed crystal structure (calculated, ±0.05 eV/atom)

### Er5Ir19P12
Space group P-62m (No. 189), 36 atoms in the conventional cell
Cell: a = 12.562 Å, c = 3.919 Å
Er ×2 at 0.6667 0.3333 0.0000
Er ×3 at 0.8173 0.8173 0.5000
P ×6 at 0.6872 0.1714 0.5000
P ×3 at 0.6445 0.6445 0.0000
P ×3 at 0.1781 0.1781 0.0000
Ir ×6 at 0.8055 0.1806 0.0000
Ir ×3 at 0.4631 0.4631 0.0000
Ir ×3 at 0.2867 0.2867 0.5000
Ir ×6 at 0.8667 0.3597 0.5000
Ir ×1 at 0.0000 0.0000 0.0000
Volume 535.5 Å³ per formula unit, formation energy -0.804 eV/atom